Polymorphs of Ba2As6O11 (calculated, ±3 kcal/mol)

A) P1, 320.4 Å³ per formula unit, relative energy 135.7 kcal/mol; a = 6.817 Å, b = 6.853 Å, c = 7.254 Å, α = 72.7 °, β = 82.8 °, γ = 84.3 °
   Ba: 7 to 9 O at 2.59–3.63 Å
   As: 2 to 3 O at 1.67–1.92 Å, 0 to 1 As at 2.48 Å
   O: 0 to 1 O at 1.48 Å, 1 to 2 As at 1.67–1.92 Å, 0 to 2 Ba at 2.59–3.63 Å

B) P-1, 310.2 Å³ per formula unit, relative energy 0.0 kcal/mol; a = 8.237 Å, b = 8.934 Å, c = 9.301 Å, α = 73.9 °, β = 73.2 °, γ = 76.4 °
   Ba: 10 to 11 O at 2.70–3.62 Å
   As: 3 O at 1.68–1.89 Å
   O: 1 to 2 As at 1.68–1.89 Å, 1 to 3 Ba at 2.70–3.62 Å

C) P1, 310.9 Å³ per formula unit, relative energy 0.3 kcal/mol; a = 5.244 Å, b = 7.052 Å, c = 8.961 Å, α = 71.1 °, β = 86.5 °, γ = 82.7 °
   Ba: 10 to 11 O at 2.71–3.57 Å
   As: 3 O at 1.68–1.88 Å
   O: 1 to 2 As at 1.68–1.88 Å, 1 to 3 Ba at 2.71–3.57 Å

---

Polymorphs of Ba2B2O5 (±1.4 kcal/mol)

A) P2_1/c, 140.3 Å³ per formula unit, energy above the lowest 0.0 kcal/mol; a = 8.407 Å, b = 5.491 Å, c = 12.167 Å, β = 92.1 °
   Ba: 7 O at 2.58–3.02 Å
   B: 3 O at 1.35–1.44 Å
   O: 1 to 2 B at 1.35–1.44 Å, 2 to 3 Ba at 2.58–3.02 Å

B) P-1, 139.0 Å³ per formula unit, energy above the lowest 1.1 kcal/mol; a = 4.336 Å, b = 6.412 Å, c = 10.248 Å, α = 77.8 °, β = 88.5 °, γ = 86.6 °
   Ba: 7 to 8 O at 2.59–3.42 Å
   B: 3 O at 1.35–1.43 Å
   O: 1 to 2 B at 1.35–1.43 Å, 2 to 4 Ba at 2.59–3.42 Å

C) P2_1/c, 142.6 Å³ per formula unit, energy above the lowest 1.8 kcal/mol; a = 10.609 Å, b = 4.223 Å, c = 13.192 Å, β = 105.1 °
   Ba: 6 to 8 O at 2.60–3.32 Å
   B: 3 O at 1.35–1.43 Å
   O: 1 to 2 B at 1.35–1.43 Å, 2 to 3 Ba at 2.60–3.32 Å

D) P2_1/c, 138.2 Å³ per formula unit, energy above the lowest 1.5 kcal/mol; a = 10.159 Å, b = 4.352 Å, c = 12.766 Å, β = 101.6 °
   Ba: 8 O at 2.60–3.57 Å
   B: 3 O at 1.35–1.43 Å
   O: 1 to 2 B at 1.35–1.43 Å, 2 to 4 Ba at 2.60–3.57 Å

---

Polymorphs of Ba2Bi4Ti5O18 (±19 kJ/mol)

a) P1, 373.9 Å³ per formula unit, energy above the lowest 4.6 kJ/mol; a = 3.904 Å, b = 3.964 Å, c = 24.299 Å, α = 85.8 °, β = 85.6 °, γ = 89.9 °
   Ba: 12 O at 2.74–3.03 Å
   Ti: 6 O at 1.72–2.28 Å
   Bi: 5 to 8 O at 2.15–2.88 Å
   O: 0 to 2 Ti at 1.72–2.28 Å, 0 to 4 Bi at 2.15–2.88 Å, 0 to 4 Ba at 2.74–3.03 Å

b) Cc, 375.1 Å³ per formula unit, energy above the lowest 0.0 kJ/mol; a = 5.539 Å, b = 49.005 Å, c = 5.529 Å, β = 91.0 °
   Ba: 12 O at 2.67–3.04 Å
   Ti: 6 O at 1.75–2.38 Å
   Bi: 5 to 6 O at 2.15–2.90 Å
   O: 0 to 2 Ti at 1.75–2.38 Å, 0 to 4 Bi at 2.15–2.90 Å, 0 to 2 Ba at 2.67–3.04 Å

---

Polymorphs of Ba2BiIrO6 (±6 kJ/mol)

1) P-1, 150.3 Å³ per formula unit, energy above the lowest 0.0 kJ/mol; a = 5.944 Å, b = 5.947 Å, c = 5.949 Å, α = 60.5 °, β = 60.7 °, γ = 60.2 °
   Ba (0.751, 0.250, 0.747): 12 O at 2.73–3.29 Å
   Bi (0.000, 0.500, 0.000): 6 O at 2.28 Å
   Ir (0.500, 0.000, 0.500): 6 O at 1.97 Å
   O (0.759, 0.205, 0.283): 1 Ir at 1.98 Å, 1 Bi at 2.28 Å, 4 Ba at 2.82–3.15 Å
   O (0.754, 0.729, 0.307): 1 Ir at 1.97 Å, 1 Bi at 2.28 Å, 4 Ba at 2.77–3.25 Å
   O (0.682, 0.781, 0.780): 1 Ir at 1.97 Å, 1 Bi at 2.28 Å, 4 Ba at 2.73–3.29 Å
2) Fm-3m, 150.8 Å³ per formula unit, energy above the lowest 5.1 kJ/mol; a = 8.449 Å
   Ba (0.250, 0.250, 0.750): 12 O at 2.99 Å
   Bi (0.500, 0.000, 0.500): 6 O at 2.26 Å
   Ir (0.000, 0.500, 0.000): 6 O at 1.97 Å
   O (0.000, 0.500, 0.233): 1 Ir at 1.97 Å, 1 Bi at 2.26 Å, 4 Ba at 2.99 Å

---

Polymorphs of Ba2BiV3O11 (±11 kJ/mol)

1) P2_1/c, 260.8 Å³ per formula unit, energy above the lowest 23.3 kJ/mol; a = 5.643 Å, b = 7.746 Å, c = 24.528 Å, β = 103.3 °
   Ba: 11 O at 2.67–3.33 Å
   V: 4 O at 1.66–1.81 Å
   Bi: 7 O at 2.16–2.84 Å
   O: 1 to 2 V at 1.66–1.81 Å, 1 to 3 Ba at 2.67–3.33 Å, 0 to 2 Bi at 2.16–2.84 Å
2) P2_1/c, 258.5 Å³ per formula unit, energy above the lowest 0.0 kJ/mol; a = 12.265 Å, b = 7.729 Å, c = 11.199 Å, β = 103.1 °
   Ba: 11 to 12 O at 2.74–3.50 Å
   V: 4 O at 1.66–1.81 Å
   Bi: 6 O at 2.20–2.65 Å
   O: 1 to 2 V at 1.66–1.81 Å, 0 to 2 Bi at 2.20–2.65 Å, 1 to 3 Ba at 2.74–3.50 Å

---

Polymorphs of Ba2BiVO6 (±6 kJ/mol)

1) P1, 155.7 Å³ per formula unit, energy above the lowest 0.0 kJ/mol; a = 8.085 Å, b = 8.365 Å, c = 9.229 Å, α = 88.4 °, β = 86.8 °, γ = 88.7 °
   Ba: 9 to 12 O at 2.60–3.53 Å
   V: 5 to 6 O at 1.70–2.72 Å
   Bi: 6 O at 2.04–2.83 Å
   O: 1 Bi at 2.04–2.83 Å, 2 to 4 Ba at 2.60–3.53 Å, 0 to 1 V at 1.70–2.72 Å

2) P1, 151.4 Å³ per formula unit, energy above the lowest 15.4 kJ/mol; a = 5.890 Å, b = 5.917 Å, c = 5.991 Å, α = 118.1 °, β = 91.1 °, γ = 119.5 °
   Ba: 12 O at 2.74–3.43 Å
   V: 6 O at 1.73–2.19 Å
   Bi: 6 O at 2.09–2.62 Å
   O: 1 V at 1.73–2.19 Å, 1 Bi at 2.09–2.62 Å, 4 Ba at 2.74–3.43 Å